# Relaxed crystal structure (computed, ±0.05 eV per atom)

VRu2Si
Space group Fm-3m (No. 225), 16 atoms in the conventional cell
Cell: a = 5.885 Å
V ×4 at 0.5000 0.5000 0.5000; neighbours 8 Ru at 2.55 Å, 6 Si at 2.94 Å
Si ×4 at 0.5000 0.0000 0.5000; neighbours 8 Ru at 2.55 Å, 6 V at 2.94 Å
Ru ×8 at 0.2500 0.7500 0.2500; neighbours 4 Si at 2.55 Å, 4 V at 2.55 Å, 6 Ru at 2.94 Å
Volume 51.0 Å³ per formula unit, formation energy -2.26 eV per formula unit
Same arrangement of atoms: VRh2Zn, NbCo2In, ScPd2Cd, Hf2TcCu